## Relaxed crystal structure (computed, ±5 kJ/mol per atom)

### NiGe
Space group Pnma (No. 62), 8 atoms in the conventional cell
Cell: a = 5.341 Å, b = 3.439 Å, c = 5.770 Å
Ni ×4 at 0.0067 0.7500 0.6895; neighbours 6 Ge at 2.33–2.49 Å, 4 Ni at 2.76–2.78 Å
Ge ×4 at 0.1877 0.7500 0.0868; neighbours 6 Ni at 2.33–2.49 Å, 2 Ge at 2.83 Å
Volume 26.5 Å³ per formula unit, formation energy -64 kJ/mol